AgNO2 polymorphs (calculated, ±7 meV/atom)

A) Imm2, 54.0 Å³ per formula unit, energy above the lowest 0 meV/atom
   Ag: 1 N at 2.29 Å, 6 O at 2.42–2.70 Å
   N: 2 O at 1.25 Å, 1 Ag at 2.29 Å
   O: 1 N at 1.25 Å, 3 Ag at 2.42–2.70 Å

B) C2, 54.1 Å³ per formula unit, energy above the lowest 0 meV/atom
   Ag: 1 N at 2.29 Å, 6 O at 2.42–2.71 Å
   N: 2 O at 1.25 Å, 1 Ag at 2.29 Å
   O: 1 N at 1.25 Å, 3 Ag at 2.42–2.71 Å

---

AgNiF3 polymorphs

a) Pm-3m, 61.0 Å³ per formula unit, energy above the lowest 15 meV/atom; a = 3.936 Å
   Ni (0.500, 0.500, 0.500): 6 F at 1.97 Å
   Ag (0.000, 0.000, 0.000): no near neighbours
   F (0.000, 0.500, 0.500): 2 Ni at 1.97 Å
b) P2/m, 60.8 Å³ per formula unit, energy above the lowest 29 meV/atom; a = 3.035 Å, b = 3.925 Å, c = 5.267 Å, β = 104.3 °
   Ni (0.000, 0.000, 0.000): 6 F at 1.96–2.02 Å
   Ag (0.500, 0.500, 0.500): 4 F at 2.41 Å
   F (0.000, 0.500, 0.000): 2 Ni at 1.96 Å
   F (0.387, 0.000, 0.741): 2 Ni at 2.01 Å, 2 Ag at 2.41 Å
c) Cmcm, 59.6 Å³ per formula unit, energy above the lowest 0 meV/atom; a = 3.015 Å, b = 10.545 Å, c = 7.500 Å
   Ni (0.500, 0.000, 0.000): 6 F at 1.97–2.02 Å
   Ag (0.500, 0.255, 0.250): 8 F at 2.48–2.57 Å
   F (0.500, 0.377, 0.954): 2 Ni at 2.02 Å, 3 Ag at 2.56 Å
   F (0.000, 0.441, 0.250): 2 Ni at 1.97 Å, 2 Ag at 2.48 Å

---

AgNiO2 polymorphs (±0.6 kcal/mol)

1) C2/m, 44.9 Å³ per formula unit, energy above the lowest 0.0 kcal/mol
   Ni: 6 O at 1.90–2.07 Å
   Ag: 2 O at 2.07 Å
   O: 3 Ni at 1.90–2.07 Å, 1 Ag at 2.07 Å

2) C2/c, 45.1 Å³ per formula unit, energy above the lowest 0.1 kcal/mol
   Ni: 6 O at 1.90–2.06 Å
   Ag: 2 O at 2.07 Å
   O: 3 Ni at 1.90–2.06 Å, 1 Ag at 2.07 Å